## Relaxed crystal structures (computed, ±0.07 eV/atom)

### USn
Space group P-6m2 (No. 187), 2 atoms in the conventional cell
Cell: a = 3.178 Å, c = 5.405 Å
U ×1; neighbours 6 U at 3.18 Å, 6 Sn at 3.27 Å
Sn ×1; neighbours 6 Sn at 3.18 Å, 6 U at 3.27 Å
Volume 47.3 Å³ per formula unit, formation energy -0.199 eV/atom
Same arrangement of atoms: RuIr, MgZr, UGa, WRu

### U5Sn4
Space group P6_3/mcm (No. 193), 18 atoms in the conventional cell
Cell: a = 9.288 Å, c = 6.192 Å
U ×4; neighbours 8 U at 3.10–3.68 Å, 6 Sn at 3.30 Å
U ×6; neighbours 7 Sn at 3.07–3.21 Å, 10 U at 3.68–4.59 Å
Sn ×2; neighbours 6 U at 3.07 Å, 2 Sn at 3.10 Å
Sn ×6; neighbours 9 U at 3.14–3.30 Å
Volume 231.3 Å³ per formula unit, formation energy -0.275 eV/atom
Same arrangement of atoms: Ti5Ga4, Zr5Sn4, U5Sb4, Tm5In4

### V3Sn
Space group Cmcm (No. 63), 16 atoms in the conventional cell
Cell: a = 5.919 Å, b = 9.272 Å, c = 4.456 Å
V ×8; neighbours 10 V at 2.52–3.64 Å, 4 Sn at 2.70–2.80 Å
V ×4; neighbours 10 V at 2.52–3.29 Å, 4 Sn at 2.97 Å
Sn ×4; neighbours 12 V at 2.70–2.97 Å
Volume 61.1 Å³ per formula unit, formation energy -0.143 eV/atom

### VSn2
Space group Fddd (No. 70), 48 atoms in the conventional cell
Cell: a = 5.459 Å, b = 9.405 Å, c = 18.568 Å
V ×16; neighbours 2 V at 2.72 Å, 8 Sn at 2.77–2.85 Å
Sn ×16; neighbours 4 V at 2.77–2.84 Å, 5 Sn at 3.13–3.47 Å
Sn ×16; neighbours 4 V at 2.81–2.85 Å, 5 Sn at 3.09–3.47 Å
Volume 59.6 Å³ per formula unit, formation energy -0.143 eV/atom

### VSn3
Space group P6_3/mmc (No. 194), 8 atoms in the conventional cell
Cell: a = 6.200 Å, c = 5.406 Å
V ×2; neighbours 12 Sn at 3.10–3.21 Å
Sn ×6; neighbours 8 Sn at 3.01–3.27 Å, 4 V at 3.10–3.21 Å
Volume 90.0 Å³ per formula unit, formation energy 0.304 eV/atom
Same arrangement of atoms: K3Ho, Rb3Er, KBa3, K3Sm

### Y5Sn4
Space group Pnma (No. 62), 36 atoms in the conventional cell
Cell: a = 7.965 Å, b = 15.321 Å, c = 8.075 Å
Y ×8; neighbours 6 Sn at 3.02–3.18 Å, 10 Y at 3.53–4.59 Å
Y ×8; neighbours 7 Sn at 3.13–3.64 Å, 11 Y at 3.69–4.69 Å
Y ×4; neighbours 6 Sn at 3.05–3.26 Å, 8 Y at 3.53–3.79 Å
Sn ×8; neighbours 8 Y at 3.02–3.64 Å
Sn ×4; neighbours 1 Sn at 3.00 Å, 8 Y at 3.05–3.37 Å
Sn ×4; neighbours 1 Sn at 3.00 Å, 8 Y at 3.06–3.41 Å
Volume 246.4 Å³ per formula unit, formation energy -0.921 eV/atom